Crystal structures (calculated, from a machine-learned potential, ±0.03 eV/atom)

### ZnBi38O60
Space group C2 (No. 5), 396 atoms in the conventional cell
Cell: a = 14.467 Å, b = 10.185 Å, c = 43.233 Å, β = 90.14 °
Zn: neighbours 4 O at 1.95–1.99 Å
Bi: neighbours 4 to 6 O at 1.98–2.92 Å
O: neighbours 2 to 4 Bi at 1.98–2.92 Å, 0 to 1 Zn at 1.95–1.99 Å
Volume 1592.6 Å³ per formula unit, formation energy −1.173 eV/atom

---

### ZnBi38O60
Space group P3 (No. 143), 99 atoms in the conventional cell
Cell: a = 14.423 Å, c = 8.805 Å
Zn ×1 at 0.3333 0.6667 0.9957
Bi ×3 at 0.1858 0.5030 0.6786
Bi ×3 at 0.9407 0.2214 0.7470
Bi ×3 at 0.3733 0.4450 0.8981
Bi ×3 at 0.7290 0.9650 0.5580
Bi ×3 at 0.9871 0.1693 0.3354
Bi ×3 at 0.3406 0.5201 0.3283
Bi ×1 at 0.0000 0.0000 0.6572
Bi ×3 at 0.1230 0.4099 0.0824
Bi ×3 at 0.6038 0.5550 0.4281
Bi ×3 at 0.8433 0.9911 0.0144
Bi ×3 at 0.5124 0.3313 0.6870
Bi ×3 at 0.4000 0.2983 0.2214
Bi ×3 at 0.6507 0.4984 0.0192
Bi ×1 at 0.6667 0.3333 0.3407
O ×3 at 0.7012 0.0286 0.7511
O ×3 at 0.2104 0.4210 0.8729
O ×3 at 0.5249 0.8221 0.5751
O ×3 at 0.0433 0.3350 0.5946
O ×3 at 0.8724 0.1249 0.5430
O ×3 at 0.6103 0.6143 0.9329
O ×3 at 0.8511 0.9239 0.7377
O ×3 at 0.6515 0.9573 0.0866
O ×3 at 0.4980 0.6191 0.3928
O ×3 at 0.8450 0.0459 0.2463
O ×3 at 0.5122 0.3757 0.9221
O ×3 at 0.4116 0.5956 0.0720
O ×1 at 0.0000 0.0000 0.4326
O ×3 at 0.7175 0.5459 0.7410
O ×3 at 0.3750 0.3650 0.4143
O ×3 at 0.0487 0.2130 0.0811
O ×3 at 0.7101 0.6590 0.2681
O ×3 at 0.5408 0.4595 0.2104
O ×1 at 0.0000 0.0000 0.0428
O ×1 at 0.6667 0.3333 0.7157
O ×3 at 0.5161 0.2587 0.4125
O ×1 at 0.6667 0.3333 0.1150
O ×1 at 0.3333 0.6667 0.7689
O ×1 at 0.3333 0.6667 0.3744
Volume 1586.1 Å³ per formula unit, formation energy −1.176 eV/atom

---

### BiZrO4
Space group C2 (No. 5), 24 atoms in the conventional cell
Cell: a = 7.161 Å, b = 10.751 Å, c = 5.196 Å, β = 132.00 °
Zr ×2 at 0.0000 0.7409 0.0000
Zr ×2 at 0.0000 0.9921 0.5000
Bi ×2 at 0.5000 0.7599 0.0000
Bi ×2 at 0.0000 0.5258 0.5000
O ×4 at 0.8394 0.8496 0.1205
O ×4 at 0.2518 0.6440 0.4719
O ×4 at 0.7588 0.5928 0.0036
O ×4 at 0.7044 0.9039 0.4766
Volume 74.3 Å³ per formula unit, formation energy −2.323 eV/atom

---

### Bi2Zr2O7
Space group P2_1 (No. 4), 44 atoms in the conventional cell
Cell: a = 8.020 Å, b = 5.741 Å, c = 13.699 Å, β = 98.41 °
Zr ×2 at 0.0803 0.7564 0.3151
Zr ×2 at 0.0320 0.2717 0.1095
Zr ×2 at 0.4174 0.2512 0.6782
Zr ×2 at 0.4775 0.7688 0.8878
Bi ×2 at 0.1314 0.7632 0.5615
Bi ×2 at 0.2226 0.2658 0.8819
Bi ×2 at 0.2826 0.7468 0.1164
Bi ×2 at 0.3726 0.2015 0.4072
O ×2 at 0.0772 0.0277 0.4160
O ×2 at 0.0133 0.9685 0.1857
O ×2 at 0.1799 0.1944 0.7157
O ×2 at 0.2239 0.8670 0.8894
O ×2 at 0.1187 0.5492 0.4360
O ×2 at 0.0616 0.5793 0.0210
O ×2 at 0.1245 0.4970 0.2186
O ×2 at 0.3755 0.5580 0.6023
O ×2 at 0.4270 0.4557 0.8170
O ×2 at 0.2711 0.1741 0.0834
O ×2 at 0.3314 0.8704 0.3190
O ×2 at 0.4022 0.0561 0.5513
O ×2 at 0.5483 0.0780 0.9779
O ×2 at 0.5139 0.9919 0.7773
Volume 156.0 Å³ per formula unit, formation energy −2.534 eV/atom